# Crystal structures (computed, ±0.05 eV per atom)

### GaPtO2
Space group P6_3/mmc (No. 194), 8 atoms in the conventional cell
Cell: a = 2.898 Å, c = 12.148 Å
Ga ×2 at 0.0000 0.0000 0.5000; neighbours 6 O at 1.96 Å
Pt ×2 at 0.6667 0.3333 0.7500; neighbours 2 O at 2.02 Å
O ×4 at 0.6667 0.3333 0.5836; neighbours 3 Ga at 1.96 Å, 1 Pt at 2.02 Å
Volume 44.2 Å³ per formula unit, formation energy -5.91 eV per formula unit

### Cs2SnAs2
Space group Ibam (No. 72), 20 atoms in the conventional cell
Cell: a = 7.649 Å, b = 14.574 Å, c = 6.901 Å
Cs ×8 at 0.8390 0.6463 0.5000; neighbours 6 As at 3.71–4.00 Å, 2 Sn at 3.77 Å, 9 Cs at 4.24–5.49 Å
Sn ×4 at 0.5000 0.5000 0.7500; neighbours 4 As at 2.63 Å, 2 Sn at 3.45 Å, 4 Cs at 3.77 Å
As ×8 at 0.8232 0.9005 0.5000; neighbours 2 Sn at 2.63 Å, 6 Cs at 3.71–4.00 Å
Volume 192.3 Å³ per formula unit, formation energy -2.79 eV per formula unit

### Mg14CeNi
Space group Amm2 (No. 38), 32 atoms in the conventional cell
Cell: a = 10.228 Å, b = 6.089 Å, c = 11.713 Å
Ce ×2 at 0.5000 0.5000 0.1917; neighbours 2 Ni at 3.10 Å, 14 Mg at 3.18–3.91 Å
Mg ×2 at 0.0000 0.0000 0.1749; neighbours 12 Mg at 3.05–3.41 Å
Mg ×2 at 0.0000 0.5000 0.1677; neighbours 12 Mg at 3.05–3.36 Å
Mg ×4 at 0.5000 0.7370 0.4453; neighbours 1 Ni at 2.73 Å, 8 Mg at 2.89–3.33 Å, 2 Ce at 3.30 Å
Mg ×4 at 0.0000 0.7547 0.4218; neighbours 10 Mg at 2.99–3.36 Å
Mg ×8 at 0.2498 0.2483 0.0771; neighbours 9 Mg at 2.99–3.39 Å, 1 Ni at 3.07 Å, 1 Ce at 3.27 Å
Mg ×4 at 0.2981 0.0000 0.3056; neighbours 1 Ni at 2.81 Å, 7 Mg at 3.08–3.41 Å, 2 Ce at 3.91 Å
Mg ×4 at 0.2353 0.5000 0.3346; neighbours 11 Mg at 3.04–3.39 Å, 1 Ce at 3.18 Å
Ni ×2 at 0.5000 0.0000 0.1427; neighbours 8 Mg at 2.73–3.07 Å, 2 Ce at 3.10 Å
Volume 364.7 Å³ per formula unit, formation energy 0.38 eV per formula unit

### LaN3O15
Space group P-1 (No. 2), 38 atoms in the conventional cell
Cell: a = 6.977 Å, b = 8.691 Å, c = 9.596 Å, α = 74.90 °, β = 88.81 °, γ = 74.61 °
La ×2 at 0.6220 0.9792 0.7824; neighbours 10 O at 2.47–3.31 Å
N ×2 at 0.3592 0.2933 0.9423; neighbours 3 O at 1.20–1.30 Å
N ×2 at 0.3253 0.1491 0.4841; neighbours 3 O at 1.25 Å
N ×2 at 0.8948 0.1781 0.7976; neighbours 3 O at 1.20–1.29 Å
O ×2 at 0.6103 0.8603 0.0597; neighbours 1 N at 1.30 Å, 2 La at 2.58–2.60 Å
O ×2 at 0.6841 0.6805 0.9361; neighbours 1 N at 1.26 Å, 1 La at 2.56 Å
O ×2 at 0.3762 0.3974 0.8366; neighbours 1 N at 1.20 Å
O ×2 at 0.6696 0.7540 0.6364; neighbours 1 N at 1.25 Å, 1 La at 2.64 Å
O ×2 at 0.7066 0.9878 0.5122; neighbours 1 N at 1.26 Å, 1 La at 2.63 Å
O ×2 at 0.3556 0.1834 0.5985; neighbours 1 N at 1.25 Å, 1 La at 2.54 Å
O ×2 at 0.8662 0.1356 0.6840; neighbours 1 N at 1.27 Å, 1 La at 2.48 Å
O ×2 at 0.8043 0.1169 0.9079; neighbours 1 N at 1.29 Å, 1 La at 2.47 Å
O ×2 at 0.9975 0.2676 0.8027; neighbours 1 N at 1.20 Å
O ×2 at 0.0725 0.7287 0.8846; neighbours 1 O at 1.25 Å, 1 La at 3.31 Å
O ×2 at 0.2559 0.8936 0.8090; neighbours 1 O at 1.28 Å, 1 La at 2.83 Å
O ×2 at 0.1182 0.6952 0.6072; neighbours 1 O at 1.21 Å
O ×2 at 0.0807 0.5747 0.5872; neighbours 1 O at 1.21 Å
O ×2 at 0.2443 0.7463 0.8655; neighbours 2 O at 1.25–1.28 Å
O ×2 at 0.5401 0.4777 0.5599; neighbours 1 O at 1.21 Å
Volume 270.4 Å³ per formula unit, formation energy -11.20 eV per formula unit

### CePdSb
Space group P6/mmm (No. 191), 6 atoms in the conventional cell
Cell: a = 5.126 Å, c = 5.719 Å
Ce ×2 at 0.0000 0.0000 0.2566; neighbours 2 Ce at 2.78–2.93 Å, 6 Pd at 3.27 Å, 6 Sb at 3.30 Å
Sb ×2 at 0.6667 0.3333 0.0000; neighbours 2 Pd at 2.86 Å, 3 Sb at 2.96 Å, 6 Ce at 3.30 Å
Pd ×2 at 0.3333 0.6667 0.5000; neighbours 2 Sb at 2.86 Å, 3 Pd at 2.96 Å, 6 Ce at 3.27 Å
Volume 65.1 Å³ per formula unit, formation energy -2.03 eV per formula unit

### CuC2N4S2
Space group P1 (No. 1), 36 atoms in the conventional cell
Cell: a = 7.635 Å, b = 8.017 Å, c = 11.971 Å, α = 86.74 °, β = 80.25 °, γ = 76.68 °
Cu ×1 at 0.5965 0.9308 0.3973; neighbours 2 N at 1.87 Å, 1 S at 2.46 Å
Cu ×1 at 0.3008 0.4631 0.6263; neighbours 2 N at 1.81 Å
Cu ×1 at 0.5910 0.3303 0.1314; neighbours 2 N at 1.98 Å, 2 S at 2.32–2.35 Å
Cu ×1 at 0.4478 0.8285 0.8422; neighbours 2 N at 1.91 Å, 1 S at 2.26 Å
C ×1 at 0.7100 0.5862 0.2834; neighbours 1 N at 1.17 Å, 1 S at 1.65 Å
C ×1 at 0.2446 0.1351 0.7365; neighbours 1 N at 1.17 Å, 1 S at 1.64 Å
C ×1 at 0.3411 0.0714 0.2133; neighbours 1 N at 1.16 Å, 1 S at 1.69 Å
C ×1 at 0.6439 0.4648 0.7749; neighbours 1 N at 1.16 Å, 1 S at 1.69 Å
C ×1 at 0.3270 0.6819 0.0913; neighbours 1 N at 1.16 Å, 1 S at 1.69 Å
C ×1 at 0.6517 0.0675 0.9330; neighbours 1 N at 1.17 Å, 1 S at 1.65 Å
C ×1 at 0.7263 0.2064 0.5022; neighbours 1 N at 1.16 Å, 1 S at 1.68 Å
C ×1 at 0.2865 0.8070 0.5167; neighbours 1 N at 1.17 Å, 1 S at 1.64 Å
S ×1 at 0.1886 0.9466 0.2510; neighbours 1 C at 1.69 Å, 1 S at 2.13 Å
S ×1 at 0.7970 0.2879 0.7239; neighbours 1 C at 1.69 Å, 1 S at 2.15 Å
S ×1 at 0.7915 0.3868 0.2420; neighbours 1 C at 1.65 Å, 1 Cu at 2.32 Å
S ×1 at 0.1835 0.9570 0.7826; neighbours 1 C at 1.64 Å, 1 Cu at 2.26 Å
S ×1 at 0.1781 0.8724 0.0850; neighbours 1 C at 1.69 Å, 1 S at 2.13 Å
S ×1 at 0.7702 0.2011 0.9656; neighbours 1 C at 1.65 Å, 1 Cu at 2.35 Å
S ×1 at 0.8057 0.3646 0.5480; neighbours 1 C at 1.68 Å, 1 S at 2.15 Å
S ×1 at 0.2678 0.0069 0.4720; neighbours 1 C at 1.64 Å, 1 Cu at 2.46 Å
N ×1 at 0.6601 0.7264 0.3168; neighbours 1 C at 1.17 Å, 1 Cu at 1.87 Å
N ×1 at 0.2826 0.2630 0.7006; neighbours 1 C at 1.17 Å, 1 Cu at 1.81 Å
N ×1 at 0.4420 0.1611 0.1902; neighbours 1 C at 1.16 Å, 1 Cu at 1.99 Å
N ×1 at 0.5485 0.5924 0.8089; neighbours 1 C at 1.16 Å, 1 Cu at 1.91 Å
N ×1 at 0.4271 0.5500 0.0977; neighbours 1 C at 1.16 Å, 1 Cu at 1.98 Å
N ×1 at 0.5725 0.9722 0.9058; neighbours 1 C at 1.17 Å, 1 Cu at 1.91 Å
N ×1 at 0.6802 0.0981 0.4630; neighbours 1 C at 1.16 Å, 1 Cu at 1.87 Å
N ×1 at 0.3017 0.6662 0.5513; neighbours 1 C at 1.17 Å, 1 Cu at 1.81 Å
N ×1 at 0.8671 0.7193 0.6294; neighbours 1 N at 1.10 Å
N ×1 at 0.1913 0.4312 0.3679; neighbours 1 N at 1.10 Å
N ×1 at 0.2460 0.3558 0.9545; neighbours 1 N at 1.10 Å
N ×1 at 0.8635 0.6680 0.9968; neighbours 1 N at 1.10 Å
N ×1 at 0.1739 0.2688 0.0080; neighbours 1 N at 1.10 Å
N ×1 at 0.9141 0.6369 0.9073; neighbours 1 N at 1.10 Å
N ×1 at 0.1348 0.5573 0.3320; neighbours 1 N at 1.10 Å
N ×1 at 0.8452 0.8546 0.6513; neighbours 1 N at 1.10 Å
Volume 175.7 Å³ per formula unit, formation energy 2.31 eV per formula unit